# Crystal structures (computed, ±0.05 eV/atom)

### LiAgZn2WO6
Space group P1 (No. 1), 11 atoms in the conventional cell
Cell: a = 5.467 Å, b = 5.668 Å, c = 5.800 Å, α = 118.66 °, β = 101.92 °, γ = 105.75 °
Li ×1 at 0.0268 0.5534 0.0598; neighbours 4 O at 1.92–2.19 Å
Zn ×1 at 0.3595 0.5060 0.7618; neighbours 4 O at 1.92–2.05 Å
Zn ×1 at 0.5959 0.4263 0.2543; neighbours 4 O at 1.90–2.06 Å
Ag ×1 at 0.5519 0.0327 0.4731; neighbours 2 O at 2.07 Å
W ×1 at 0.9930 0.0009 0.9738; neighbours 6 O at 1.84–2.12 Å
O ×1 at 0.7609 0.8341 0.6017; neighbours 1 W at 1.85 Å, 1 Zn at 1.97 Å, 1 Ag at 2.07 Å
O ×1 at 0.3224 0.2380 0.3794; neighbours 2 Zn at 1.92–2.06 Å, 1 Ag at 2.08 Å, 1 W at 2.12 Å
O ×1 at 0.7719 0.7345 0.0258; neighbours 1 W at 1.85 Å, 1 Li at 1.97 Å, 1 Zn at 2.05 Å
O ×1 at 0.8575 0.2826 0.1499; neighbours 1 W at 1.88 Å, 1 Zn at 1.90 Å, 1 Li at 1.92 Å
O ×1 at 0.1897 0.7776 0.8681; neighbours 1 W at 1.84 Å, 1 Zn at 1.93 Å, 1 Li at 2.19 Å
O ×1 at 0.2548 0.3322 0.9686; neighbours 2 Zn at 1.96 Å, 1 Li at 1.97 Å, 1 W at 2.05 Å
Volume 139.2 Å³ per formula unit, formation energy -1.729 eV/atom

### LiAgPb2
Space group P4/mmm (No. 123), 4 atoms in the conventional cell
Cell: a = 4.609 Å, c = 4.182 Å
Li ×1 at 0.0000 0.0000 0.0000; neighbours 8 Pb at 3.11 Å, 4 Ag at 3.26 Å
Ag ×1 at 0.5000 0.5000 0.0000; neighbours 8 Pb at 3.11 Å, 4 Li at 3.26 Å
Pb ×2 at 0.5000 0.0000 0.5000; neighbours 4 Ag at 3.11 Å, 4 Li at 3.11 Å, 4 Pb at 3.26 Å
Volume 88.9 Å³ per formula unit, formation energy -0.094 eV/atom
Same arrangement of atoms: Pt2CuAl, FeNiPt2

### Li2AgPb
Space group Fm-3m (No. 225), 16 atoms in the conventional cell
Cell: a = 6.508 Å
Li ×8 at 0.2500 0.2500 0.7500; neighbours 4 Ag at 2.82 Å, 4 Pb at 2.82 Å
Ag ×4 at 0.5000 0.0000 0.5000; neighbours 8 Li at 2.82 Å, 6 Pb at 3.25 Å
Pb ×4 at 0.0000 0.5000 0.0000; neighbours 8 Li at 2.82 Å, 6 Ag at 3.25 Å
Volume 68.9 Å³ per formula unit, formation energy -0.259 eV/atom
Same arrangement of atoms: RbTl2Bi, Mg2NdHo, PuAu2Cd, MgHoAu2

### Li2AgSb
Space group F-43m (No. 216), 16 atoms in the conventional cell
Cell: a = 6.552 Å
Li ×4 at 0.5000 0.5000 0.5000; neighbours 4 Sb at 2.84 Å, 4 Li at 2.84 Å, 6 Ag at 3.28 Å
Li ×4 at 0.2500 0.2500 0.7500; neighbours 4 Li at 2.84 Å, 4 Ag at 2.84 Å, 6 Sb at 3.28 Å
Ag ×4 at 0.0000 0.0000 0.0000; neighbours 10 Li at 2.84–3.28 Å, 4 Sb at 2.84 Å
Sb ×4 at 0.7500 0.7500 0.2500; neighbours 4 Ag at 2.84 Å, 10 Li at 2.84–3.28 Å
Volume 70.3 Å³ per formula unit, formation energy -0.503 eV/atom
Same arrangement of atoms: Li2AuIn, Li2AgSn, Fe2CoGa, Sc2MnGe

### LiScAg2
Space group I4/mmm (No. 139), 8 atoms in the conventional cell
Cell: a = 4.674 Å, c = 6.541 Å
Li ×2 at 0.0000 0.0000 0.0000; neighbours 8 Ag at 2.85 Å, 6 Sc at 3.27–3.30 Å
Sc ×2 at 0.0000 0.0000 0.5000; neighbours 8 Ag at 2.85 Å, 6 Li at 3.27–3.30 Å
Ag ×4 at 0.5000 0.0000 0.2500; neighbours 4 Sc at 2.85 Å, 4 Li at 2.85 Å, 6 Ag at 3.27–3.30 Å
Volume 71.4 Å³ per formula unit, formation energy -0.131 eV/atom
Same arrangement of atoms: LiZrPd2

### LiAgSe
Space group F-43m (No. 216), 12 atoms in the conventional cell
Cell: a = 5.952 Å
Li ×4 at 0.2500 0.7500 0.2500; neighbours 4 Se at 2.58 Å
Ag ×4 at 0.0000 0.0000 0.0000; neighbours 6 Se at 2.98 Å
Se ×4 at 0.5000 0.0000 0.0000; neighbours 4 Li at 2.58 Å, 6 Ag at 2.98 Å
Volume 52.7 Å³ per formula unit, formation energy -0.584 eV/atom

---

### LiAg2Si
Space group Fm-3m (No. 225), 16 atoms in the conventional cell
Cell: a = 6.204 Å
Li ×4 at 0.0000 0.0000 0.5000; neighbours 8 Ag at 2.69 Å
Si ×4 at 0.0000 0.5000 0.5000; neighbours 8 Ag at 2.69 Å
Ag ×8 at 0.7500 0.2500 0.2500; neighbours 4 Si at 2.69 Å, 4 Li at 2.69 Å, 6 Ag at 3.10 Å
Volume 59.7 Å³ per formula unit, formation energy -0.059 eV/atom
Same arrangement of atoms: Sm2CdIn, Yb2AuAs

### Li3Ag2Si3
Space group Pc (No. 7), 16 atoms in the conventional cell
Cell: a = 5.839 Å, b = 7.453 Å, c = 8.118 Å, β = 133.94 °
Li ×2 at 0.9993 0.0114 0.2777; neighbours 5 Si at 2.59–2.72 Å, 5 Ag at 2.75–2.96 Å, 2 Li at 2.80–2.88 Å
Li ×2 at 0.5012 0.5020 0.7728; neighbours 2 Ag at 2.72 Å, 4 Si at 2.72–2.94 Å, 2 Li at 2.73 Å
Li ×2 at 0.0024 0.7342 0.0323; neighbours 4 Li at 2.73–2.88 Å, 4 Si at 2.79–2.96 Å, 4 Ag at 2.81–3.03 Å
Si ×2 at 0.5129 0.7953 0.0415; neighbours 1 Si at 2.38 Å, 3 Ag at 2.54–2.59 Å, 5 Li at 2.60–2.96 Å
Si ×2 at 0.9997 0.6600 0.3683; neighbours 2 Si at 2.38 Å, 2 Ag at 2.57–2.68 Å, 4 Li at 2.72–2.79 Å
Si ×2 at 0.4861 0.2047 0.0262; neighbours 1 Si at 2.38 Å, 3 Ag at 2.54–2.58 Å, 4 Li at 2.59–2.92 Å
Ag ×2 at 0.4987 0.9982 0.7835; neighbours 4 Si at 2.54 Å, 6 Li at 2.89–2.96 Å
Ag ×2 at 0.9997 0.3702 0.1977; neighbours 4 Si at 2.57–2.68 Å, 5 Li at 2.72–3.03 Å
Volume 127.2 Å³ per formula unit, formation energy -0.027 eV/atom

### LiAg2Si
Space group F-43m (No. 216), 16 atoms in the conventional cell
Cell: a = 6.278 Å
Li ×4 at 0.0000 0.0000 0.5000; neighbours 10 Ag at 2.72–3.14 Å, 4 Si at 2.72 Å
Si ×4 at 0.7500 0.7500 0.7500; neighbours 4 Li at 2.72 Å, 10 Ag at 2.72–3.14 Å
Ag ×4 at 0.0000 0.0000 0.0000; neighbours 4 Si at 2.72 Å, 4 Ag at 2.72 Å, 6 Li at 3.14 Å
Ag ×4 at 0.2500 0.7500 0.7500; neighbours 4 Li at 2.72 Å, 4 Ag at 2.72 Å, 6 Si at 3.14 Å
Volume 61.9 Å³ per formula unit, formation energy 0.048 eV/atom
Same arrangement of atoms: Ti2FeIn, Mn2CoGa, Ti2CoAl, Mn2RhGa

### Li17Ag3Sn6
Space group P31m (No. 157), 26 atoms in the conventional cell
Cell: a = 7.933 Å, c = 8.467 Å
Li ×3 at 0.0000 0.2996 0.3314; neighbours 5 Li at 2.73–2.95 Å, 1 Ag at 2.80 Å, 4 Sn at 2.86–3.09 Å
Li ×3 at 0.6478 0.0000 0.8318; neighbours 7 Li at 2.76–3.06 Å, 4 Sn at 2.84–2.99 Å, 2 Ag at 2.93 Å
Li ×3 at 0.0000 0.6604 0.1573; neighbours 5 Li at 2.76–3.01 Å, 4 Sn at 2.87–3.07 Å, 2 Ag at 2.95 Å
Li ×2 at 0.3333 0.6667 0.6626; neighbours 7 Li at 2.73–2.94 Å, 1 Ag at 2.84 Å, 3 Sn at 2.93 Å
Li ×3 at 0.0000 0.3120 0.6540; neighbours 7 Li at 2.73–3.06 Å, 1 Ag at 2.77 Å, 4 Sn at 2.88–2.97 Å
Li ×2 at 0.3333 0.6667 0.3322; neighbours 7 Li at 2.79–3.01 Å, 1 Ag at 2.83 Å, 3 Sn at 2.92 Å
Li ×1 at 0.0000 0.0000 0.8532; neighbours 3 Sn at 2.77 Å, 6 Li at 2.80–3.00 Å, 1 Ag at 2.94 Å
Ag ×1 at 0.0000 0.0000 0.5061; neighbours 7 Li at 2.77–2.94 Å, 3 Sn at 2.80 Å
Ag ×2 at 0.3333 0.6667 0.9976; neighbours 3 Sn at 2.72 Å, 8 Li at 2.83–2.95 Å
Sn ×3 at 0.0000 0.6470 0.4963; neighbours 1 Ag at 2.80 Å, 12 Li at 2.84–3.09 Å
Sn ×3 at 0.3152 0.0000 0.9940; neighbours 2 Ag at 2.72 Å, 9 Li at 2.77–3.07 Å
Volume 461.4 Å³ per formula unit, formation energy -0.368 eV/atom

### Li2AgSn
Space group F-43m (No. 216), 16 atoms in the conventional cell
Cell: a = 6.481 Å
Li ×4 at 0.5000 0.5000 0.5000; neighbours 4 Sn at 2.81 Å, 4 Li at 2.81 Å, 6 Ag at 3.24 Å
Li ×4 at 0.7500 0.2500 0.2500; neighbours 4 Ag at 2.81 Å, 4 Li at 2.81 Å, 6 Sn at 3.24 Å
Ag ×4 at 0.0000 0.5000 0.5000; neighbours 10 Li at 2.81–3.24 Å, 4 Sn at 2.81 Å
Sn ×4 at 0.2500 0.7500 0.7500; neighbours 10 Li at 2.81–3.24 Å, 4 Ag at 2.81 Å
Volume 68.1 Å³ per formula unit, formation energy -0.372 eV/atom
Same arrangement of atoms: Li2PdIn, V2NiSb, MnFe2Al, Mo2CoTl

### Li2AgSn
Space group Fm-3m (No. 225), 16 atoms in the conventional cell
Cell: a = 6.416 Å
Li ×8 at 0.2500 0.7500 0.7500; neighbours 4 Sn at 2.78 Å, 4 Ag at 2.78 Å
Ag ×4 at 0.0000 0.5000 0.0000; neighbours 8 Li at 2.78 Å, 6 Sn at 3.21 Å
Sn ×4 at 0.5000 0.0000 0.5000; neighbours 8 Li at 2.78 Å, 6 Ag at 3.21 Å
Volume 66.0 Å³ per formula unit, formation energy -0.292 eV/atom
Same arrangement of atoms: Mg2PmLu, Mg2LaLu, LaCeHg2, DyTmHg2